# Relaxed crystal structure (calculated, ±6 kJ/mol per atom)

ThCd2
Space group P6/mmm (No. 191), 3 atoms in the conventional cell
Cell: a = 5.008 Å, c = 3.433 Å
Th ×1 at 0.0000 0.0000 0.0000
Cd ×2 at 0.3333 0.6667 0.5000
Volume 74.6 Å³ per formula unit, formation energy -71 kJ/mol


# Relaxed crystal structures (±5 kJ/mol per atom)

### Ho3GaS6
Space group Cmc2_1 (No. 36), 40 atoms in the conventional cell
Cell: a = 10.605 Å, b = 13.164 Å, c = 6.401 Å
Ho ×8 at 0.6851 0.1007 0.7765; neighbours 7 S at 2.65–2.94 Å
Ho ×4 at 0.0000 0.9000 0.8595; neighbours 7 S at 2.70–2.96 Å
Ga ×4 at 0.0000 0.7000 0.2375; neighbours 4 S at 2.26–2.31 Å
S ×8 at 0.8340 0.2333 0.5578; neighbours 1 Ga at 2.28 Å, 3 Ho at 2.74–2.84 Å
S ×8 at 0.1624 0.9707 0.5693; neighbours 4 Ho at 2.65–2.77 Å
S ×4 at 0.0000 0.7177 0.5892; neighbours 1 Ga at 2.26 Å, 3 Ho at 2.77–2.96 Å
S ×4 at 0.0000 0.4604 0.5914; neighbours 1 Ga at 2.31 Å, 4 Ho at 2.93–2.94 Å
Volume 223.4 Å³ per formula unit, formation energy -1962 kJ/mol

### Li2FeCPO7
Space group P2_1/c (No. 14), 48 atoms in the conventional cell
Cell: a = 8.172 Å, b = 6.332 Å, c = 10.048 Å, β = 95.63 °
Li ×4 at 0.4022 0.7618 0.4018; neighbours 4 O at 1.90–2.20 Å
Li ×4 at 0.2284 0.9661 0.1386; neighbours 5 O at 1.94–2.37 Å
Fe ×4 at 0.1708 0.2506 0.3979; neighbours 6 O at 1.95–2.12 Å
P ×4 at 0.0815 0.7473 0.3682; neighbours 4 O at 1.52–1.54 Å
C ×4 at 0.4532 0.2548 0.3311; neighbours 3 O at 1.25–1.30 Å
O ×4 at 0.4266 0.2543 0.4567; neighbours 1 C at 1.30 Å, 1 Li at 1.90 Å, 1 Fe at 2.12 Å
O ×4 at 0.4089 0.7873 0.2091; neighbours 1 C at 1.25 Å, 2 Li at 1.94 Å
O ×4 at 0.3225 0.2231 0.2497; neighbours 1 C at 1.30 Å, 1 Fe at 2.04 Å, 1 Li at 2.08 Å
O ×4 at 0.1759 0.9439 0.4197; neighbours 1 P at 1.53 Å, 1 Fe at 1.95 Å, 1 Li at 2.20 Å
O ×4 at 0.2063 0.5681 0.4025; neighbours 1 P at 1.54 Å, 2 Li at 2.02–2.37 Å, 1 Fe at 2.03 Å
O ×4 at 0.0743 0.2027 0.0652; neighbours 1 P at 1.52 Å, 1 Fe at 1.95 Å, 1 Li at 2.05 Å
O ×4 at 0.0378 0.7707 0.2163; neighbours 1 P at 1.54 Å, 1 Fe at 1.96 Å, 1 Li at 2.19 Å
Volume 129.4 Å³ per formula unit, formation energy -2499 kJ/mol

### Mn2PtAuSb2
Space group R3m (No. 160), 18 atoms in the conventional cell
Cell: a = 4.433 Å, c = 21.779 Å
Mn ×3 at 0.3333 0.6667 0.9193; neighbours 1 Pt at 2.65 Å, 3 Au at 2.73 Å, 6 Sb at 3.14–3.21 Å
Mn ×3 at 0.0000 0.0000 0.7474; neighbours 3 Pt at 2.70 Å, 1 Au at 2.79 Å, 6 Sb at 3.07–3.13 Å
Sb ×3 at 0.3333 0.6667 0.6693; neighbours 3 Pt at 2.69 Å, 1 Au at 2.77 Å, 6 Mn at 3.07–3.14 Å
Sb ×3 at 0.6667 0.3333 0.8304; neighbours 1 Pt at 2.67 Å, 3 Au at 2.74 Å, 6 Mn at 3.13–3.21 Å
Pt ×3 at 0.6667 0.3333 0.7077; neighbours 4 Mn at 2.65–2.70 Å, 4 Sb at 2.67–2.69 Å
Au ×3 at 0.0000 0.0000 0.8757; neighbours 4 Mn at 2.73–2.79 Å, 4 Sb at 2.74–2.77 Å
Volume 123.6 Å³ per formula unit, formation energy -212 kJ/mol
Same arrangement of atoms: Mn2PtCuSb2, Mn2PdCuSb2, Mn2NiPtSb2, Ti2FeNiSb2

### CaHgSn
Space group P6_3mc (No. 186), 6 atoms in the conventional cell
Cell: a = 4.776 Å, c = 7.700 Å
Ca ×2 at 0.0000 0.0000 0.4923; neighbours 6 Hg at 3.12–3.65 Å, 6 Sn at 3.20–3.54 Å, 2 Ca at 3.85 Å
Sn ×2 at 0.3333 0.6667 0.2041; neighbours 4 Hg at 2.86–3.08 Å, 6 Ca at 3.20–3.54 Å
Hg ×2 at 0.3333 0.6667 0.8037; neighbours 4 Sn at 2.86–3.08 Å, 6 Ca at 3.12–3.65 Å
Volume 76.1 Å³ per formula unit, formation energy -177 kJ/mol

### CrBiO5
Space group P2_1/c (No. 14), 28 atoms in the conventional cell
Cell: a = 5.703 Å, b = 9.431 Å, c = 7.132 Å, β = 94.45 °
Cr ×4 at 0.2647 0.4152 0.1315; neighbours 4 O at 1.58–1.76 Å
Bi ×4 at 0.2806 0.8126 0.9904; neighbours 8 O at 2.18–2.89 Å
O ×4 at 0.9570 0.8360 0.2816; neighbours 1 Cr at 1.63 Å, 2 Bi at 2.68–2.89 Å
O ×4 at 0.7693 0.8995 0.5894; neighbours 1 Cr at 1.58 Å
O ×4 at 0.4657 0.8285 0.3099; neighbours 1 Cr at 1.76 Å, 2 Bi at 2.18–2.44 Å
O ×4 at 0.7360 0.0915 0.3223; neighbours 1 Cr at 1.70 Å, 2 Bi at 2.40–2.48 Å
O ×4 at 0.5958 0.9430 0.9926; neighbours 1 O at 1.54 Å, 2 Bi at 2.18–2.41 Å
Volume 95.6 Å³ per formula unit, formation energy -869 kJ/mol

### GdZnGe
Space group P-6m2 (No. 187), 3 atoms in the conventional cell
Cell: a = 4.162 Å, c = 4.078 Å
Gd ×1 at 0.3333 0.6667 0.0000; neighbours 6 Zn at 3.15 Å, 6 Ge at 3.15 Å, 8 Gd at 4.08–4.16 Å
Zn ×1 at 0.6667 0.3333 0.5000; neighbours 3 Ge at 2.40 Å, 6 Gd at 3.15 Å
Ge ×1 at 0.0000 0.0000 0.5000; neighbours 3 Zn at 2.40 Å, 6 Gd at 3.15 Å
Volume 61.2 Å³ per formula unit, formation energy -213 kJ/mol
Same arrangement of atoms: TbPtP, CaAlSi, BeTiB, SmNiAs

### Ba3Ta6Si4O26
Space group Cm (No. 8), 78 atoms in the conventional cell
Cell: a = 8.982 Å, b = 15.558 Å, c = 7.728 Å, β = 90.06 °
Ba ×2 at 0.6023 0.0000 0.4987; neighbours 13 O at 2.84–3.39 Å
Ba ×4 at 0.6990 0.6990 0.5006; neighbours 13 O at 2.85–3.38 Å
Ta ×4 at 0.8822 0.8816 0.7463; neighbours 6 O at 1.91–2.04 Å
Ta ×2 at 0.7408 0.5000 0.7681; neighbours 6 O at 1.86–2.07 Å
Ta ×4 at 0.3796 0.6199 0.2339; neighbours 6 O at 1.86–2.06 Å
Ta ×2 at 0.7356 0.5000 0.2559; neighbours 6 O at 1.90–2.04 Å
Si ×4 at 0.9997 0.6667 0.2072; neighbours 4 O at 1.60–1.62 Å
Si ×4 at 0.0005 0.6665 0.7940; neighbours 4 O at 1.60–1.62 Å
O ×4 at 0.8870 0.8871 0.5001; neighbours 2 Ta at 1.91–2.06 Å, 3 Ba at 3.10–3.38 Å
O ×2 at 0.7251 0.5000 0.5013; neighbours 2 Ta at 1.90–2.07 Å, 3 Ba at 3.11–3.39 Å
O ×4 at 0.3970 0.9089 0.2872; neighbours 1 Si at 1.62 Å, 1 Ta at 2.04 Å, 2 Ba at 2.84–2.95 Å
O ×4 at 0.4373 0.7438 0.2862; neighbours 1 Si at 1.62 Å, 1 Ta at 2.04 Å, 2 Ba at 2.85–2.96 Å
O ×4 at 0.6650 0.8468 0.2859; neighbours 1 Si at 1.62 Å, 1 Ta at 2.04 Å, 2 Ba at 2.85–2.95 Å
O ×4 at 0.1651 0.6531 0.7144; neighbours 1 Si at 1.62 Å, 1 Ta at 2.04 Å, 2 Ba at 2.85–2.96 Å
O ×4 at 0.3973 0.9095 0.7150; neighbours 1 Si at 1.62 Å, 1 Ta at 2.03 Å, 2 Ba at 2.86–2.96 Å
O ×4 at 0.4377 0.7444 0.7145; neighbours 1 Si at 1.62 Å, 1 Ta at 2.04 Å, 2 Ba at 2.85–2.96 Å
O ×4 at 0.4994 0.8335 0.0007; neighbours 2 Si at 1.60 Å
O ×4 at 0.3593 0.6406 0.9978; neighbours 2 Ta at 1.86–1.99 Å
O ×2 at 0.2812 0.0000 0.0041; neighbours 2 Ta at 1.86–1.99 Å
O ×4 at 0.0892 0.9097 0.2326; neighbours 2 Ta at 1.93 Å, 1 Ba at 2.85 Å
O ×2 at 0.8195 0.0000 0.7686; neighbours 2 Ta at 1.93 Å, 1 Ba at 2.85 Å
O ×4 at 0.5912 0.5901 0.7691; neighbours 2 Ta at 1.94 Å, 1 Ba at 2.85 Å
O ×2 at 0.3198 0.5000 0.2322; neighbours 2 Ta at 1.94 Å, 1 Ba at 2.84 Å
Volume 540.0 Å³ per formula unit, formation energy -12340 kJ/mol

### Pb5As3ClO12
Space group P2_1/c (No. 14), 84 atoms in the conventional cell
Cell: a = 10.179 Å, b = 7.462 Å, c = 20.321 Å, β = 119.71 °
As ×4 at 0.4133 0.7455 0.2647; neighbours 4 O at 1.68 Å
As ×4 at 0.0226 0.2538 0.5566; neighbours 4 O at 1.68–1.70 Å
As ×4 at 0.3862 0.2572 0.9548; neighbours 4 O at 1.68 Å
Pb ×4 at 0.7449 0.2680 0.1283; neighbours 5 O at 2.34–2.95 Å, 2 Cl at 3.09–3.22 Å
Pb ×4 at 0.3343 0.9912 0.5780; neighbours 8 O at 2.44–2.95 Å
Pb ×4 at 0.9980 0.7713 0.1252; neighbours 5 O at 2.35–3.07 Å, 2 Cl at 3.09–3.20 Å
Pb ×4 at 0.7571 0.7806 0.2515; neighbours 5 O at 2.36–3.07 Å, 2 Cl at 3.09–3.14 Å
Pb ×4 at 0.6683 0.4929 0.4127; neighbours 8 O at 2.44–2.99 Å
Cl ×4 at 0.0079 0.4875 0.7509; neighbours 6 Pb at 3.09–3.22 Å
O ×4 at 0.4953 0.2506 0.4142; neighbours 1 As at 1.68 Å, 3 Pb at 2.45–3.07 Å
O ×4 at 0.4863 0.2138 0.0489; neighbours 1 As at 1.69 Å, 3 Pb at 2.34–2.91 Å
O ×4 at 0.1099 0.2869 0.0053; neighbours 1 As at 1.70 Å, 3 Pb at 2.35–2.99 Å
O ×4 at 0.3689 0.5557 0.2947; neighbours 1 As at 1.69 Å, 3 Pb at 2.36–2.84 Å
O ×4 at 0.6667 0.2549 0.3302; neighbours 1 As at 1.68 Å, 3 Pb at 2.44–3.07 Å
O ×4 at 0.9169 0.9574 0.9032; neighbours 1 As at 1.69 Å, 2 Pb at 2.38–2.66 Å
O ×4 at 0.0835 0.4010 0.1257; neighbours 1 As at 1.68 Å, 2 Pb at 2.38–2.90 Å
O ×4 at 0.6895 0.9633 0.5523; neighbours 1 As at 1.69 Å, 2 Pb at 2.42–2.56 Å
O ×4 at 0.7555 0.6068 0.5848; neighbours 1 As at 1.68 Å, 2 Pb at 2.36–2.95 Å
O ×4 at 0.3951 0.2466 0.1919; neighbours 1 As at 1.70 Å, 3 Pb at 2.36–2.86 Å
O ×4 at 0.6419 0.4147 0.1995; neighbours 1 As at 1.69 Å, 3 Pb at 2.43–2.95 Å
O ×4 at 0.8327 0.2519 0.0015; neighbours 1 As at 1.69 Å, 2 Pb at 2.44–2.53 Å
Volume 335.1 Å³ per formula unit, formation energy -2979 kJ/mol